# Relaxed crystal structures (computed, machine-learned potential, ±0.05 eV per atom)

### CsIn3
Space group I-4m2 (No. 119), 24 atoms in the conventional cell
Cell: a = 6.986 Å, c = 16.647 Å
Cs ×2 at 0.0000 0.0000 0.0000; neighbours 12 In at 3.94–4.17 Å, 4 Cs at 4.08 Å
Cs ×4 at 0.0000 0.5000 0.1270; neighbours 16 In at 4.08–4.55 Å, 3 Cs at 4.08 Å
In ×2 at 0.0000 0.0000 0.5000; neighbours 4 In at 2.78 Å, 4 Cs at 4.08 Å
In ×8 at 0.5000 0.1974 0.1083; neighbours 5 In at 2.76–3.10 Å, 5 Cs at 4.09–4.17 Å
In ×8 at 0.5000 0.2940 0.2794; neighbours 6 In at 2.88–3.10 Å, 5 Cs at 3.94–4.55 Å
Volume 135.4 Å³ per formula unit, formation energy -0.84 eV per formula unit

### Cs2Na3InO4
Space group P2_1/c (No. 14), 40 atoms in the conventional cell
Cell: a = 6.321 Å, b = 10.078 Å, c = 12.423 Å, β = 111.47 °
Cs ×4 at 0.7841 0.7264 0.3932; neighbours 8 O at 2.97–3.84 Å
Cs ×4 at 0.7764 0.5018 0.6354; neighbours 8 O at 3.08–4.04 Å
Na ×4 at 0.8907 0.2539 0.7991; neighbours 4 O at 2.26–2.41 Å
Na ×4 at 0.5892 0.0286 0.7056; neighbours 4 O at 2.29–2.53 Å
Na ×4 at 0.1371 0.4893 0.9310; neighbours 4 O at 2.27–2.38 Å
In ×4 at 0.6028 0.2171 0.4357; neighbours 4 O at 2.06–2.10 Å
O ×4 at 0.2603 0.3178 0.8502; neighbours 1 In at 2.06 Å, 3 Na at 2.27–2.53 Å, 4 Cs at 2.97–3.73 Å
O ×4 at 0.7183 0.1912 0.6130; neighbours 1 In at 2.07 Å, 3 Na at 2.26–2.38 Å, 4 Cs at 3.15–4.04 Å
O ×4 at 0.7150 0.1044 0.8929; neighbours 1 In at 2.07 Å, 2 Na at 2.30–2.41 Å, 5 Cs at 3.08–3.53 Å
O ×4 at 0.7623 0.0656 0.3777; neighbours 1 In at 2.10 Å, 4 Na at 2.28–2.35 Å, 3 Cs at 3.12–3.84 Å
Volume 184.1 Å³ per formula unit, formation energy -16.11 eV per formula unit

### Cs3InO3
Space group P2_1/c (No. 14), 28 atoms in the conventional cell
Cell: a = 8.090 Å, b = 7.260 Å, c = 11.699 Å, β = 95.19 °
Cs ×4 at 0.3521 0.3300 0.9285; neighbours 5 O at 2.86–3.73 Å
Cs ×4 at 0.6261 0.3200 0.6932; neighbours 5 O at 2.85–3.23 Å
Cs ×4 at 0.0469 0.1209 0.6558; neighbours 7 O at 2.99–3.80 Å
In ×4 at 0.1562 0.9162 0.0676; neighbours 4 O at 2.03–2.13 Å
O ×4 at 0.2911 0.4404 0.6927; neighbours 1 In at 2.03 Å, 6 Cs at 2.85–3.73 Å
O ×4 at 0.2478 0.6598 0.0415; neighbours 1 In at 2.04 Å, 6 Cs at 2.90–3.23 Å
O ×4 at 0.8994 0.9477 0.0919; neighbours 2 In at 2.12 Å, 5 Cs at 2.86–3.80 Å
Volume 171.1 Å³ per formula unit, formation energy -11.31 eV per formula unit

### CsInO2
Space group P6_3/mmc (No. 194), 8 atoms in the conventional cell
Cell: a = 3.394 Å, c = 13.240 Å
Cs ×2 at 0.3333 0.6667 0.2500; neighbours 6 O at 2.97 Å
In ×2 at 0.0000 0.0000 0.5000; neighbours 6 O at 2.24 Å
O ×4 at 0.3333 0.6667 0.5819; neighbours 3 In at 2.24 Å, 3 Cs at 2.97 Å
Volume 66.1 Å³ per formula unit, formation energy -6.93 eV per formula unit
Same arrangement of atoms: CsHoS2, KCrO2, Tb2CI, CsLuS2

### CsInP4O12
Space group Pa-3 (No. 205), 216 atoms in the conventional cell
Cell: a = 14.839 Å
O ×24 at 0.0042 0.3234 0.3214; neighbours 2 P at 1.59–1.62 Å
O ×24 at 0.9432 0.2192 0.4404; neighbours 2 P at 1.57–1.60 Å, 1 Cs at 3.47 Å
O ×24 at 0.0127 0.1542 0.3033; neighbours 1 P at 1.46 Å, 2 Cs at 3.05–3.71 Å
O ×24 at 0.8602 0.2379 0.2972; neighbours 1 P at 1.50 Å, 1 In at 2.09 Å, 1 Cs at 3.28 Å
O ×24 at 0.9796 0.4861 0.3611; neighbours 1 P at 1.48 Å, 1 In at 2.09 Å, 1 Cs at 3.29 Å
O ×24 at 0.8963 0.4207 0.2293; neighbours 1 P at 1.49 Å, 1 In at 2.12 Å, 2 Cs at 3.92–3.99 Å
P ×24 at 0.9541 0.2272 0.3331; neighbours 4 O at 1.46–1.62 Å
P ×24 at 0.9796 0.4209 0.2851; neighbours 4 O at 1.48–1.59 Å
In ×8 at 0.8127 0.3127 0.1873; neighbours 6 O at 2.09–2.12 Å
In ×4 at 0.0000 0.0000 0.0000; neighbours 6 O at 2.09 Å
Cs ×8 at 0.1585 0.1585 0.1585; neighbours 12 O at 3.05–3.99 Å
Cs ×4 at 0.0000 0.5000 0.0000; neighbours 18 O at 3.47–3.92 Å
Volume 272.3 Å³ per formula unit, formation energy -44.00 eV per formula unit

### Cs3In3P4O16
Space group C2/c (No. 15), 104 atoms in the conventional cell
Cell: a = 16.349 Å, b = 10.014 Å, c = 9.919 Å, β = 91.35 °
Cs ×8 at 0.8866 0.4430 0.8113; neighbours 11 O at 2.99–3.88 Å
Cs ×4 at 0.7500 0.2500 0.5000; neighbours 12 O at 2.87–3.97 Å
In ×4 at 0.0000 0.0834 0.7500; neighbours 6 O at 2.09–2.19 Å
In ×8 at 0.8535 0.1824 0.1684; neighbours 6 O at 2.07–2.23 Å
P ×8 at 0.9889 0.2161 0.4394; neighbours 4 O at 1.52–1.58 Å
P ×8 at 0.3007 0.5841 0.8562; neighbours 4 O at 1.52–1.54 Å
O ×8 at 0.9151 0.2537 0.3509; neighbours 1 P at 1.52 Å, 1 In at 2.17 Å, 2 Cs at 3.10 Å
O ×8 at 0.0294 0.0834 0.3854; neighbours 1 P at 1.58 Å, 2 In at 2.19–2.23 Å
O ×8 at 0.9610 0.2075 0.5849; neighbours 1 P at 1.53 Å, 1 In at 2.14 Å, 3 Cs at 3.49–3.57 Å
O ×8 at 0.0604 0.3166 0.4281; neighbours 1 P at 1.55 Å, 1 In at 2.18 Å, 3 Cs at 2.99–3.88 Å
O ×8 at 0.2880 0.4438 0.7979; neighbours 1 P at 1.53 Å, 1 In at 2.11 Å, 2 Cs at 2.87–3.03 Å
O ×8 at 0.2908 0.5812 0.0099; neighbours 1 P at 1.54 Å, 1 In at 2.11 Å, 2 Cs at 3.38–3.44 Å
O ×8 at 0.2338 0.6732 0.7930; neighbours 1 P at 1.53 Å, 1 In at 2.07 Å, 3 Cs at 3.02–3.68 Å
O ×8 at 0.8844 0.1365 0.8184; neighbours 1 P at 1.52 Å, 1 In at 2.09 Å, 2 Cs at 3.07–3.97 Å
Volume 405.9 Å³ per formula unit, formation energy -63.98 eV per formula unit

# Relaxed crystal structures (±5 kJ/mol per atom)

### CsInP2O7
Space group P2_1/c (No. 14), 44 atoms in the conventional cell
Cell: a = 7.693 Å, b = 10.343 Å, c = 8.578 Å, β = 104.64 °
Cs ×4 at 0.3064 0.3039 0.9551
In ×4 at 0.7375 0.3992 0.7580
P ×4 at 0.6338 0.0924 0.8298
P ×4 at 0.0708 0.6300 0.8160
O ×4 at 0.5039 0.9958 0.7290
O ×4 at 0.1722 0.5577 0.6977
O ×4 at 0.5856 0.2281 0.7648
O ×4 at 0.0572 0.7725 0.7718
O ×4 at 0.8829 0.5740 0.7745
O ×4 at 0.6506 0.0806 0.0064
O ×4 at 0.1801 0.6014 0.9842
Volume 165.1 Å³ per formula unit, formation energy −2664 kJ/mol

### CsInS2O10
Space group P-1 (No. 2), 28 atoms in the conventional cell
Cell: a = 7.000 Å, b = 7.319 Å, c = 9.444 Å, α = 69.75 °, β = 69.38 °, γ = 81.68 °
Cs ×2 at 0.2387 0.7386 0.6804
In ×2 at 0.2454 0.6317 0.2197
S ×2 at 0.2015 0.2864 0.5592
S ×2 at 0.3327 0.2757 0.0665
O ×2 at 0.3571 0.1521 0.6040
O ×2 at 0.1892 0.1219 0.1122
O ×2 at 0.0681 0.2119 0.5042
O ×2 at 0.4826 0.2231 0.1485
O ×2 at 0.0723 0.3544 0.6986
O ×2 at 0.4380 0.3329 0.8896
O ×2 at 0.3044 0.4665 0.4300
O ×2 at 0.2077 0.4504 0.0992
O ×2 at 0.7390 0.1231 0.6865
O ×2 at 0.8068 0.1207 0.0002
Volume 212.4 Å³ per formula unit, formation energy −1588 kJ/mol

### CsInSe2O10
Space group C2/c (No. 15), 56 atoms in the conventional cell
Cell: a = 8.721 Å, b = 12.703 Å, c = 8.115 Å, β = 105.48 °
Cs ×4 at 0.5000 0.1363 0.7500
In ×4 at 0.5000 0.6415 0.7500
Se ×8 at 0.2672 0.8638 0.6565
O ×8 at 0.3335 0.7673 0.7898
O ×8 at 0.6042 0.3228 0.5190
O ×8 at 0.3916 0.9187 0.5713
O ×8 at 0.2051 0.9507 0.7914
O ×8 at 0.8381 0.0433 0.8225
Volume 216.6 Å³ per formula unit, formation energy −1248 kJ/mol

### Cs2In2Sb3
Space group P2_1/c (No. 14), 56 atoms in the conventional cell
Cell: a = 15.756 Å, b = 7.537 Å, c = 17.843 Å, β = 90.79 °
Cs ×4 at 0.9451 0.0532 0.9012
Cs ×4 at 0.4249 0.4692 0.1070
Cs ×4 at 0.1519 0.4624 0.0196
Cs ×4 at 0.6402 0.0215 0.9935
In ×4 at 0.0944 0.2609 0.2592
In ×4 at 0.3202 0.2325 0.8179
In ×4 at 0.5935 0.2098 0.7309
In ×4 at 0.1842 0.7795 0.3259
Sb ×4 at 0.1748 0.0658 0.8836
Sb ×4 at 0.2467 0.3318 0.6766
Sb ×4 at 0.0243 0.9578 0.3332
Sb ×4 at 0.2537 0.7888 0.1803
Sb ×4 at 0.4743 0.4644 0.3244
Sb ×4 at 0.3335 0.9466 0.3980
Volume 264.9 Å³ per formula unit, formation energy −324 kJ/mol

### CsInSe2
Space group C2/c (No. 15), 64 atoms in the conventional cell
Cell: a = 11.508 Å, b = 11.508 Å, c = 16.909 Å, β = 99.81 °
Cs ×8 at 0.5362 0.1874 0.8950
Cs ×8 at 0.7852 0.0625 0.3908
In ×8 at 0.6032 0.1880 0.1653
In ×8 at 0.8543 0.9369 0.1657
Se ×4 at 0.5000 0.0491 0.2500
Se ×8 at 0.2634 0.8124 0.2499
Se ×4 at 0.5000 0.5760 0.2500
Se ×8 at 0.7050 0.0621 0.0704
Se ×8 at 0.4546 0.3126 0.0699
Volume 137.9 Å³ per formula unit, formation energy −442 kJ/mol

### CsInTe2
Space group C2/c (No. 15), 64 atoms in the conventional cell
Cell: a = 12.295 Å, b = 12.293 Å, c = 17.980 Å, β = 99.82 °
Cs ×8 at 0.2841 0.0634 0.8873
Cs ×8 at 0.4647 0.3128 0.6035
In ×8 at 0.6030 0.6874 0.6648
In ×8 at 0.6461 0.9370 0.8333
Te ×8 at 0.5471 0.8127 0.9315
Te ×8 at 0.2043 0.0607 0.5678
Te ×8 at 0.7668 0.8122 0.7487
Te ×4 at 0.5000 0.5456 0.7500
Te ×4 at 0.5000 0.0798 0.7500
Volume 167.4 Å³ per formula unit, formation energy −344 kJ/mol

### CsIrN2
Space group I4_1 (No. 80), 80 atoms in the conventional cell
Cell: a = 12.821 Å, c = 9.235 Å
Cs ×8 at 0.8065 0.9022 0.5163
Cs ×8 at 0.2855 0.9040 0.7762
Cs ×4 at 0.5000 0.5000 0.7520
Ir ×4 at 0.5000 0.0000 0.5246
Ir ×8 at 0.5988 0.8010 0.7742
Ir ×8 at 0.6994 0.1010 0.2641
N ×8 at 0.5840 0.9125 0.6419
N ×8 at 0.5599 0.4030 0.1414
N ×8 at 0.6649 0.6867 0.6853
N ×8 at 0.6238 0.1798 0.1187
N ×8 at 0.7725 0.0323 0.0951
Volume 75.9 Å³ per formula unit, formation energy 212 kJ/mol

### Cs2Na2IrO4
Space group C2/m (No. 12), 36 atoms in the conventional cell
Cell: a = 11.886 Å, b = 5.889 Å, c = 9.546 Å, β = 104.20 °
Cs ×4 at 0.3366 0.0000 0.6375
Cs ×4 at 0.3257 0.0000 0.2566
Na ×4 at 0.0243 0.0000 0.1557
Na ×4 at 0.2159 0.0000 0.9254
Ir ×2 at 0.5000 0.5000 0.5000
Ir ×2 at 0.5000 0.0000 0.0000
O ×8 at 0.3826 0.7708 0.9686
O ×4 at 0.1251 0.0000 0.4070
O ×4 at 0.1058 0.0000 0.6874
Volume 161.9 Å³ per formula unit, formation energy −1197 kJ/mol